## Relaxed crystal structures (computed, ±0.05 eV/atom)

### TlGeF3
Space group P1 (No. 1), 5 atoms in the conventional cell
Cell: a = 4.600 Å, b = 4.660 Å, c = 4.995 Å, α = 87.81 °, β = 71.90 °, γ = 89.21 °
Tl ×1 at 0.1149 0.0776 0.0705
Ge ×1 at 0.4794 0.5280 0.5047
F ×1 at 0.4852 0.9178 0.4269
F ×1 at 0.5322 0.4575 0.1349
F ×1 at 0.8982 0.5191 0.4230
Volume 101.7 Å³ per formula unit, formation energy -2.041 eV/atom

### XeGeF10
Space group Pnma (No. 62), 48 atoms in the conventional cell
Cell: a = 12.768 Å, b = 7.087 Å, c = 7.278 Å
Ge ×4 at 0.0000 0.0000 0.0000
Xe ×4 at 0.1381 0.2500 0.3694
F ×8 at 0.0278 0.9401 0.7716
F ×4 at 0.5279 0.7500 0.4259
F ×8 at 0.1527 0.5061 0.4090
F ×4 at 0.7119 0.2500 0.9173
F ×4 at 0.2720 0.2500 0.2743
F ×4 at 0.4708 0.7500 0.0354
F ×8 at 0.1311 0.4411 0.0438
Volume 164.7 Å³ per formula unit, formation energy -1.402 eV/atom

### HF
Space group Cmcm (No. 63), 8 atoms in the conventional cell
Cell: a = 2.967 Å, b = 4.486 Å, c = 5.433 Å
H ×4 at 0.5000 0.9336 0.7500
F ×4 at 0.5000 0.1415 0.7500
Volume 18.1 Å³ per formula unit, formation energy -1.636 eV/atom

### H3F2
Space group P1 (No. 1), 10 atoms in the conventional cell
Cell: a = 4.331 Å, b = 4.343 Å, c = 5.926 Å, α = 76.26 °, β = 75.11 °, γ = 71.61 °
H ×1 at 0.8900 0.4111 0.1981
H ×1 at 0.8202 0.9162 0.2357
H ×1 at 0.2890 0.6416 0.4640
H ×1 at 0.3597 0.7086 0.5371
H ×1 at 0.0773 0.1867 0.7635
H ×1 at 0.5812 0.1183 0.8023
F ×1 at 0.9880 0.5888 0.1409
F ×1 at 0.7216 0.1241 0.2848
F ×1 at 0.8706 0.2843 0.7148
F ×1 at 0.4025 0.0202 0.8587
Volume 50.4 Å³ per formula unit, formation energy -1.326 eV/atom

### KHfH2OF5
Space group P2_1/c (No. 14), 80 atoms in the conventional cell
Cell: a = 7.527 Å, b = 11.994 Å, c = 10.967 Å, β = 99.30 °
K ×4 at 0.7960 0.4771 0.1199
K ×4 at 0.2980 0.5395 0.3531
Hf ×4 at 0.4774 0.7354 0.1217
Hf ×4 at 0.0304 0.7441 0.1083
H ×4 at 0.7567 0.8403 0.2929
H ×4 at 0.5809 0.8495 0.3533
H ×4 at 0.7526 0.8584 0.9541
H ×4 at 0.9148 0.8555 0.8787
O ×4 at 0.6265 0.8438 0.2746
O ×4 at 0.8829 0.8580 0.9616
F ×4 at 0.9689 0.8773 0.2048
F ×4 at 0.7534 0.7225 0.1131
F ×4 at 0.7108 0.2979 0.2737
F ×4 at 0.0117 0.6440 0.2531
F ×4 at 0.2211 0.7977 0.0035
F ×4 at 0.5112 0.3622 0.0252
F ×4 at 0.5643 0.6169 0.2446
F ×4 at 0.5378 0.8711 0.0262
F ×4 at 0.7490 0.1251 0.3840
F ×4 at 0.9470 0.6313 0.9773
Volume 122.1 Å³ per formula unit, formation energy -3.017 eV/atom

### HfH6O3F4
Space group P2_1/c (No. 14), 56 atoms in the conventional cell
Cell: a = 6.715 Å, b = 10.316 Å, c = 7.693 Å, β = 101.34 °
Hf ×4 at 0.2580 0.9572 0.5384
H ×4 at 0.3952 0.3816 0.6131
H ×4 at 0.1852 0.4313 0.6243
H ×4 at 0.2315 0.2152 0.6606
H ×4 at 0.2367 0.1263 0.8340
H ×4 at 0.2640 0.6972 0.4285
H ×4 at 0.2252 0.6930 0.6249
O ×4 at 0.2517 0.3671 0.5638
O ×4 at 0.2432 0.1266 0.7078
O ×4 at 0.2158 0.7477 0.5194
F ×4 at 0.9746 0.9214 0.6067
F ×4 at 0.5637 0.8967 0.5479
F ×4 at 0.2370 0.9097 0.2811
F ×4 at 0.3524 0.8964 0.7927
Volume 130.6 Å³ per formula unit, formation energy -2.170 eV/atom

## Relaxed crystal structure (±0.05 eV per atom)

### InH12N3F6
Space group P2_1/c (No. 14), 88 atoms in the conventional cell
Cell: a = 11.442 Å, b = 6.437 Å, c = 11.440 Å, β = 111.41 °
In ×2 at 0.0000 0.0000 0.0000; neighbours 6 F at 2.06–2.08 Å
In ×2 at 0.5000 0.0000 0.5000; neighbours 6 F at 2.04–2.09 Å
H ×4 at 0.6611 0.1420 0.9487; neighbours 1 N at 1.02 Å
H ×4 at 0.6176 0.8997 0.9533; neighbours 1 N at 1.03 Å
H ×4 at 0.7215 0.9532 0.8843; neighbours 1 N at 1.03 Å
H ×4 at 0.5711 0.0260 0.8131; neighbours 1 N at 1.03 Å
H ×4 at 0.9625 0.4910 0.2252; neighbours 1 N at 1.03 Å
H ×4 at 0.8926 0.6843 0.1291; neighbours 1 N at 1.03 Å
H ×4 at 0.9180 0.4561 0.0692; neighbours 1 N at 1.03 Å
H ×4 at 0.8092 0.4700 0.1329; neighbours 1 N at 1.03 Å
H ×4 at 0.8044 0.4044 0.8318; neighbours 1 N at 1.03 Å
H ×4 at 0.6577 0.5023 0.7909; neighbours 1 N at 1.03 Å
H ×4 at 0.7013 0.3759 0.6843; neighbours 1 N at 1.03 Å
H ×4 at 0.7590 0.6108 0.7368; neighbours 1 N at 1.02 Å
N ×4 at 0.6426 0.0060 0.8987; neighbours 4 H at 1.02 Å
N ×4 at 0.8953 0.5255 0.1391; neighbours 4 H at 1.03 Å
N ×4 at 0.7308 0.4728 0.7608; neighbours 4 H at 1.02–1.03 Å
F ×4 at 0.1497 0.1385 0.1376; neighbours 1 In at 2.06 Å
F ×4 at 0.0860 0.0458 0.8702; neighbours 1 In at 2.08 Å
F ×4 at 0.0837 0.7118 0.0501; neighbours 1 In at 2.07 Å
F ×4 at 0.6654 0.1742 0.5723; neighbours 1 In at 2.09 Å
F ×4 at 0.4011 0.2636 0.4284; neighbours 1 In at 2.04 Å
F ×4 at 0.5364 0.9497 0.3371; neighbours 1 In at 2.08 Å
Volume 196.1 Å³ per formula unit, formation energy -28.01 eV per formula unit